Reactions of solids, 0 K (computed, machine-learned potential)

2 LiI + BeSe -> Li2Se + BeI2   28 ± 4 kcal/mol
BeCl2 + SrSe -> BeSe + SrCl2   -19 ± 3 kcal/mol
SrCl2 + BaBr2 -> SrBr2 + BaCl2   2 ± 1 kcal/mol
2 BaCl2 + HfSe2 -> 2 BaSe + HfCl4   59 ± 6 kcal/mol
3 CdCl2 + La2Se3 -> 3 CdSe + 2 LaCl3   -70 ± 10 kcal/mol
3 ZnI2 + Al2Se3 -> 3 ZnSe + 2 AlI3   5 ± 10 kcal/mol
3 CdTe + 2 LaCl3 -> 3 CdCl2 + La2Te3   94 ± 10 kcal/mol
Ag2S + ZnO -> Ag2O + ZnS   35 ± 3 kcal/mol
4 AlBr3 + Zr3N4 -> 4 AlN + 3 ZrBr4   -53 ± 18 kcal/mol
Rb2S + BeSe -> Rb2Se + BeS   -16 ± 3 kcal/mol